Mixtures of solids and their lowest-energy products at 0 K (calculated, from a machine-learned potential)

AgCl + TbCl3: no products of lower energy found
Pr2Se3 + Sc -> 2 PrSe + ScSe   -111 ± 20 kJ/mol
6 Sm2O3 + 5 IrO2 -> Ir + 4 Sm3IrO7   -110 ± 80 kJ/mol
In2S3 + Re: no products of lower energy found
PuS2 + 2 Eu -> Pu + 2 EuS   -434 ± 40 kJ/mol
Li2Te + Tl: no products of lower energy found
PCl5 + GeCl4: no products of lower energy found
BaF2 + Sm: no products of lower energy found
Si3N4 + TmN: no products of lower energy found
CdF2 + CeF3: no products of lower energy found

K2AgGCl6 in Fm-3m (No. 225): G = La, Nd, Eu, Dy, Er and Lu (±0.7 kcal/mol per atom)

- K2AgLaCl6: a 10.813 Å, G–Cl distance 2.74 Å, energy of formation -469 kcal/mol
- K2AgNdCl6: a 10.684 Å, G–Cl distance 2.67 Å, energy of formation -470 kcal/mol
- K2AgEuCl6: a 10.611 Å, G–Cl distance 2.64 Å, energy of formation -450 kcal/mol
- K2AgDyCl6: a 10.533 Å, G–Cl distance 2.60 Å, energy of formation -477 kcal/mol
- K2AgErCl6: a 10.484 Å, G–Cl distance 2.58 Å, energy of formation -479 kcal/mol
- K2AgLuCl6: a 10.432 Å, G–Cl distance 2.55 Å, energy of formation -476 kcal/mol

Crystal structures of LiAgClO4 (±1.1 kcal/mol)

1) F-43m, 118.9 Å³ per formula unit, energy above the lowest 0.0 kcal/mol; a = 7.805 Å
   Li (0.000, 0.000, 0.000): 4 O at 1.95 Å
   Ag (0.750, 0.750, 0.750): no near neighbours
   Cl (0.750, 0.250, 0.750): 4 O at 1.43 Å
   O (0.144, 0.144, 0.144): 1 Cl at 1.43 Å, 1 Li at 1.95 Å
2) F-43m, 105.0 Å³ per formula unit, energy above the lowest 28.4 kcal/mol; a = 7.488 Å
   Li (0.500, 0.500, 0.500): 4 Ag at 3.24 Å
   Ag (0.750, 0.750, 0.750): 4 Li at 3.24 Å
   Cl (0.250, 0.750, 0.750): 4 O at 1.45 Å
   O (0.638, 0.138, 0.638): 1 Cl at 1.45 Å
3) R3, 128.6 Å³ per formula unit, energy above the lowest 0.0 kcal/mol; a = 5.093 Å, c = 17.181 Å
   Li (0.000, 0.000, 0.657): 3 O at 1.92 Å
   Ag (0.000, 0.000, 0.489): no near neighbours
   Cl (0.667, 0.333, 0.335): 4 O at 1.42–1.45 Å
   O (0.949, 0.580, 0.365): 1 Cl at 1.45 Å, 1 Li at 1.92 Å
   O (0.333, 0.667, 0.586): 1 Cl at 1.42 Å

Crystal structures of AgCl (±1.3 kJ/mol)

1) Pmmn, 41.6 Å³ per formula unit, relative energy 0.0 kJ/mol; a = 3.895 Å, b = 5.498 Å, c = 3.881 Å; origin choice 2
   Ag (0.750, 0.750, 0.747): 6 Cl at 2.75 Å
   Cl (0.250, 0.750, 0.248): 6 Ag at 2.75 Å

2) Fm-3m, 41.6 Å³ per formula unit, relative energy 0.0 kJ/mol; a = 5.499 Å
   Ag (0.500, 0.000, 0.500): 6 Cl at 2.75 Å
   Cl (0.000, 0.500, 0.000): 6 Ag at 2.75 Å

3) Pm-3m, 37.8 Å³ per formula unit, relative energy 24.9 kJ/mol; a = 3.356 Å
   Ag (0.500, 0.500, 0.500): 8 Cl at 2.91 Å
   Cl (0.000, 0.000, 0.000): 8 Ag at 2.91 Å

Relaxed crystal structures (±0.05 eV per atom)

AgH4CN2SCl
Space group Pbca (No. 61), 80 atoms in the conventional cell
Cell: a = 7.034 Å, b = 16.654 Å, c = 8.449 Å
Ag ×8 at 0.8562 0.7901 0.8356; neighbours 3 S at 2.52–2.77 Å, 1 Cl at 2.55 Å
H ×8 at 0.1013 0.5435 0.6441; neighbours 1 N at 1.02 Å
H ×8 at 0.1457 0.6427 0.5944; neighbours 1 N at 1.01 Å
H ×8 at 0.1409 0.5011 0.8959; neighbours 1 N at 1.01 Å
H ×8 at 0.1598 0.5708 0.0514; neighbours 1 N at 1.02 Å
C ×8 at 0.1656 0.6168 0.8286; neighbours 2 N at 1.32 Å, 1 S at 1.73 Å
S ×8 at 0.2020 0.7152 0.8886; neighbours 1 C at 1.73 Å, 3 Ag at 2.52–2.77 Å
N ×8 at 0.1497 0.5988 0.6762; neighbours 2 H at 1.01 Å, 1 C at 1.33 Å
N ×8 at 0.1523 0.5587 0.9338; neighbours 2 H at 1.01 Å, 1 C at 1.32 Å
Cl ×8 at 0.0445 0.9202 0.8067; neighbours 1 Ag at 2.55 Å
Volume 123.7 Å³ per formula unit, formation energy -3.14 eV per formula unit

Gd2In
Space group P6_3/mmc (No. 194), 6 atoms in the conventional cell
Cell: a = 5.383 Å, c = 6.715 Å
Gd ×2 at 0.3333 0.6667 0.7500; neighbours 5 In at 3.11–3.36 Å, 12 Gd at 3.53–4.58 Å
Gd ×2 at 0.0000 0.0000 0.0000; neighbours 8 Gd at 3.36–3.53 Å, 6 In at 3.53 Å
In ×2 at 0.6667 0.3333 0.7500; neighbours 11 Gd at 3.11–3.53 Å
Volume 84.3 Å³ per formula unit, formation energy -1.44 eV per formula unit

Crystal structures of Ag6MgCr2Cl2O8 (±12 kJ/mol)

a) P-4m2, 296.2 Å³ per formula unit, energy above the lowest 16.6 kJ/mol; a = 7.453 Å, c = 5.331 Å
   Mg: 4 O at 1.97 Å
   Cr: 4 O at 1.66–1.79 Å
   Ag: 4 O at 2.40–2.61 Å, 2 Cl at 2.54–2.79 Å
   Cl: 6 Ag at 2.54–2.79 Å
   O: 1 Cr at 1.66–1.79 Å, 3 Ag at 2.40–2.61 Å, 0 to 1 Mg at 1.97 Å
b) C2, 292.2 Å³ per formula unit, energy above the lowest 0.0 kJ/mol; a = 10.123 Å, b = 10.425 Å, c = 5.588 Å, β = 97.8 °
   Mg: 4 O at 2.02 Å, 2 Cl at 2.76 Å
   Cr: 4 O at 1.68–1.76 Å
   Ag: 2 to 4 O at 2.21–2.59 Å, 1 to 2 Cl at 2.56–2.92 Å
   Cl: 5 Ag at 2.56–2.92 Å, 1 Mg at 2.76 Å
   O: 1 Cr at 1.68–1.76 Å, 0 to 1 Mg at 2.02 Å, 2 to 3 Ag at 2.21–2.59 Å

Relaxed crystal structure (±5 kJ/mol per atom)

AgH36C15N6S3Cl
Space group P-1 (No. 2), 248 atoms in the conventional cell
Cell: a = 13.179 Å, b = 13.355 Å, c = 16.048 Å, α = 74.35 °, β = 73.92 °, γ = 63.36 °
Ag: neighbours 3 S at 2.53–2.59 Å, 1 Cl at 2.65–2.68 Å
H: neighbours 0 to 1 N at 1.02 Å, 0 to 1 C at 1.09 Å
C: neighbours 0 to 3 H at 1.09 Å, 0 to 2 N at 1.33–1.46 Å, 0 to 1 C at 1.51 Å, 0 to 1 S at 1.72 Å
S: neighbours 1 C at 1.72 Å, 1 Ag at 2.53–2.59 Å
N: neighbours 1 H at 1.02 Å, 2 C at 1.33–1.46 Å
Cl: neighbours 1 Ag at 2.65–2.68 Å
Volume 597.7 Å³ per formula unit, formation energy -1085 kJ/mol

Relaxed crystal structures (±1.2 kcal/mol per atom)

### Cs2TlAgCl6
Space group Fm-3m (No. 225), 40 atoms in the conventional cell
Cell: a = 10.460 Å
Cs ×8 at 0.2500 0.7500 0.2500; neighbours 12 Cl at 3.70 Å
Tl ×4 at 0.5000 0.0000 0.5000; neighbours 6 Cl at 2.56 Å
Ag ×4 at 0.5000 0.0000 0.0000; neighbours 6 Cl at 2.67 Å
Cl ×24 at 0.2447 0.0000 0.0000; neighbours 1 Tl at 2.56 Å, 1 Ag at 2.67 Å, 4 Cs at 3.70 Å
Volume 286.1 Å³ per formula unit, formation energy -339 kcal/mol

### Cs2AgYCl6
Space group Fm-3m (No. 225), 40 atoms in the conventional cell
Cell: a = 10.618 Å
Cs ×8 at 0.2500 0.7500 0.2500; neighbours 12 Cl at 3.75 Å
Y ×4 at 0.5000 0.5000 0.5000; neighbours 6 Cl at 2.61 Å
Ag ×4 at 0.0000 0.0000 0.0000; neighbours 6 Cl at 2.70 Å
Cl ×24 at 0.2545 0.5000 0.5000; neighbours 1 Y at 2.61 Å, 1 Ag at 2.70 Å, 4 Cs at 3.75 Å
Volume 299.2 Å³ per formula unit, formation energy -507 kcal/mol

### KAg9Cu24Pb26H48Cl62O48
Space group Pm-3m (No. 221), 218 atoms in the conventional cell
Cell: a = 15.162 Å
K ×1 at 0.0000 0.0000 0.0000; neighbours 12 Cl at 3.59 Å
Cu ×24 at 0.5946 0.7567 0.2433; neighbours 4 O at 1.95 Å, 2 Cl at 2.78–2.90 Å
Ag ×6 at 0.5000 0.6539 0.5000; neighbours 5 Cl at 2.64–2.67 Å
Ag ×3 at 0.5000 0.0000 0.5000; neighbours 6 Cl at 2.61–2.82 Å
H ×24 at 0.6472 0.8342 0.5000; neighbours 1 O at 0.97 Å
H ×24 at 0.8714 0.6713 0.3287; neighbours 1 O at 0.97 Å
Pb ×6 at 0.0000 0.0000 0.2737; neighbours 8 Cl at 2.94–3.01 Å
Pb ×8 at 0.8036 0.8036 0.1964; neighbours 3 O at 2.46 Å, 6 Cl at 3.04–3.28 Å
Pb ×12 at 0.5000 0.0000 0.2258; neighbours 2 O at 2.73 Å, 6 Cl at 2.94–3.04 Å
Cl ×8 at 0.6228 0.6228 0.3772; neighbours 3 Ag at 2.67 Å, 3 Cu at 2.90 Å
Cl ×24 at 0.6209 0.8852 0.1148; neighbours 1 Cu at 2.78 Å, 4 Pb at 2.94–3.28 Å
Cl ×6 at 0.5000 0.8281 0.5000; neighbours 2 Ag at 2.61–2.64 Å
Cl ×12 at 0.6315 0.0000 0.3685; neighbours 1 Ag at 2.82 Å, 2 Pb at 2.94 Å
Cl ×12 at 0.8325 0.0000 0.1675; neighbours 4 Pb at 3.01–3.04 Å, 1 K at 3.59 Å
O ×24 at 0.7113 0.8315 0.5000; neighbours 1 H at 0.97 Å, 2 Cu at 1.95 Å, 1 Pb at 2.73 Å
O ×24 at 0.8123 0.6889 0.3111; neighbours 1 H at 0.97 Å, 2 Cu at 1.95 Å, 1 Pb at 2.46 Å
Volume 3485.6 Å³ per formula unit, formation energy -5473 kcal/mol

### Ag9Cu24Pb26Cl62O48
Space group P1 (No. 1), 169 atoms in the conventional cell
Cell: a = 14.790 Å, b = 14.848 Å, c = 14.880 Å, α = 89.72 °, β = 89.14 °, γ = 89.81 °
Cu: neighbours 4 O at 1.78–1.99 Å, 0 to 2 Cl at 2.58–2.92 Å
Ag: neighbours 0 to 2 O at 2.24–2.63 Å, 3 to 6 Cl at 2.33–3.10 Å
Pb: neighbours 3 to 8 Cl at 2.53–3.52 Å, 0 to 3 O at 2.17–2.71 Å
Cl: neighbours 0 to 3 Ag at 2.33–3.10 Å, 0 to 3 Cu at 2.58–2.92 Å, 0 to 4 Pb at 2.53–3.52 Å, 0 to 1 O at 1.67 Å
O: neighbours 2 Cu at 1.78–1.99 Å, 0 to 1 Pb at 2.17–2.71 Å, 0 to 1 Ag at 2.24–2.63 Å, 0 to 1 Cl at 1.67 Å
Volume 3267.3 Å³ per formula unit, formation energy -2683 kcal/mol

### Rb2AgDyCl6
Space group Fm-3m (No. 225), 40 atoms in the conventional cell
Cell: a = 10.563 Å
Rb ×8 at 0.7500 0.7500 0.7500; neighbours 12 Cl at 3.73 Å
Dy ×4 at 0.0000 0.5000 0.5000; neighbours 6 Cl at 2.60 Å
Ag ×4 at 0.0000 0.5000 0.0000; neighbours 6 Cl at 2.68 Å
Cl ×24 at 0.7465 0.5000 0.0000; neighbours 1 Dy at 2.60 Å, 1 Ag at 2.68 Å, 4 Rb at 3.73 Å
Volume 294.6 Å³ per formula unit, formation energy -489 kcal/mol

### K2AgErCl6
Space group Fm-3m (No. 225), 40 atoms in the conventional cell
Cell: a = 10.484 Å
K ×8 at 0.2500 0.7500 0.7500; neighbours 12 Cl at 3.71 Å
Er ×4 at 0.0000 0.5000 0.0000; neighbours 6 Cl at 2.58 Å
Ag ×4 at 0.0000 0.0000 0.0000; neighbours 6 Cl at 2.66 Å
Cl ×24 at 0.2459 0.5000 0.0000; neighbours 1 Er at 2.58 Å, 1 Ag at 2.66 Å, 4 K at 3.71 Å
Volume 288.1 Å³ per formula unit, formation energy -479 kcal/mol

### Rb2AgErCl6
Space group Fm-3m (No. 225), 40 atoms in the conventional cell
Cell: a = 10.524 Å
Rb ×8 at 0.7500 0.2500 0.2500; neighbours 12 Cl at 3.72 Å
Er ×4 at 0.5000 0.0000 0.5000; neighbours 6 Cl at 2.58 Å
Ag ×4 at 0.5000 0.0000 0.0000; neighbours 6 Cl at 2.68 Å
Cl ×24 at 0.7455 0.0000 0.5000; neighbours 1 Er at 2.58 Å, 1 Ag at 2.68 Å, 4 Rb at 3.72 Å
Volume 291.4 Å³ per formula unit, formation energy -491 kcal/mol

### K2AgEuCl6
Space group Fm-3m (No. 225), 40 atoms in the conventional cell
Cell: a = 10.611 Å
K ×8 at 0.7500 0.2500 0.7500; neighbours 12 Cl at 3.75 Å
Eu ×4 at 0.0000 0.0000 0.5000; neighbours 6 Cl at 2.64 Å
Ag ×4 at 0.5000 0.0000 0.5000; neighbours 6 Cl at 2.67 Å
Cl ×24 at 0.7486 0.0000 0.0000; neighbours 1 Eu at 2.64 Å, 1 Ag at 2.67 Å, 4 K at 3.75 Å
Volume 298.6 Å³ per formula unit, formation energy -450 kcal/mol

Reactions of solids, 0 K

2 AgCl + CaS → Ag2S + CaCl2   -1.04 ± 0.14 eV
3 Rb2S + Ga2Te3 → 3 Rb2Te + Ga2S3   -1.94 ± 0.4 eV
2 RbF + Ag2S → Rb2S + 2 AgF   4.00 ± 0.16 eV
2 LiCl + K2Se → Li2Se + 2 KCl   -1.08 ± 0.2 eV
CaBr2 + ZnF2 → CaF2 + ZnBr2   -1.13 ± 0.04 eV
YBr3 + NdCl3 → YCl3 + NdBr3   0.12 ± 0.06 eV
3 BaO + 2 ScCl3 → 3 BaCl2 + Sc2O3   -9.92 ± 0.2 eV
3 Li2O + 2 LaCl3 → 6 LiCl + La2O3   -3.09 ± 0.3 eV

Mixtures of solids and their lowest-energy products at 0 K

2 AgCl + Co = 2 Ag + CoCl2   −0.61 ± 0.1 eV
YN + Ge3N4: no products of lower energy found
3 Cs2O + 2 Dy = 6 Cs + Dy2O3   −8.85 ± 0.2 eV